## MgR2Ni2 (P4/mbm), R = La, Ce, Pr, Nd, Sm, Gd, Tb, Dy, Ho, Er and Tm (computed, from a machine-learned potential, ±1.2 kcal/mol per atom)

compound  a (Å)  c (Å)  volume per formula unit (Å³)  R–Ni distance (Å)  formation energy (kcal/mol)
MgLa2Ni2  7.650  3.907  114.3                         2.97               -31
MgCe2Ni2  7.601  3.699  106.9                         2.87               -40
MgPr2Ni2  7.560  3.783  108.1                         2.90               -36
MgNd2Ni2  7.529  3.764  106.7                         2.89               -36
MgSm2Ni2  7.462  3.742  104.2                         2.87               -37
MgGd2Ni2  7.430  3.718  102.6                         2.86               -38
MgTb2Ni2  7.406  3.672  100.7                         2.84               -40
MgDy2Ni2  7.381  3.649  99.4                          2.82               -42
MgHo2Ni2  7.362  3.632  98.4                          2.81               -42
MgEr2Ni2  7.338  3.623  97.6                          2.81               -43
MgTm2Ni2  7.320  3.609  96.7                          2.80               -43